# Relaxed crystal structure (computed, ±0.05 eV per atom)

NiAl2Ti3N
Space group Fd-3m (No. 227), 112 atoms in the conventional cell, origin choice 2
Cell: a = 11.327 Å
Ti ×48 at 0.8750 0.3750 0.6900
Al ×32 at 0.9579 0.2921 0.4579
Ni ×16 at 0.2500 0.0000 0.2500
N ×16 at 0.2500 0.0000 0.7500
Volume 90.8 Å³ per formula unit, formation energy -6.75 eV per formula unit